# Polymorphs of Ca2CuWO6 (calculated, machine-learned potential, ±6 kJ/mol)

1) P-1, 116.3 Å³ per formula unit, relative energy 27.3 kJ/mol
   Ca: 10 O at 2.32–3.14 Å
   Cu: 6 O at 1.92–2.32 Å
   W: 6 O at 1.90–1.92 Å
   O: 1 W at 1.90–1.92 Å, 1 Cu at 1.92–2.32 Å, 3 to 4 Ca at 2.32–3.14 Å

2) C2, 117.2 Å³ per formula unit, relative energy 20.6 kJ/mol
   Ca: 8 O at 2.27–3.10 Å
   Cu: 6 O at 1.95–2.38 Å
   W: 6 O at 1.88–1.94 Å
   O: 1 W at 1.88–1.94 Å, 1 Cu at 1.95–2.38 Å, 2 to 4 Ca at 2.27–3.10 Å

3) P-1, 115.5 Å³ per formula unit, relative energy 0.0 kJ/mol
   Ca: 8 O at 2.30–2.75 Å
   Cu: 6 O at 1.95–2.38 Å
   W: 6 O at 1.89–1.93 Å
   O: 1 W at 1.89–1.93 Å, 2 to 3 Ca at 2.30–2.75 Å, 1 Cu at 1.95–2.38 Å

---

# Polymorphs of Ca2Ga2H2SiO8 (±7 meV/atom)

1) P1, 179.3 Å³ per formula unit, energy above the lowest 48 meV/atom
   Ca: 6 to 7 O at 2.26–2.89 Å
   Ga: 4 O at 1.80–1.87 Å
   Si: 4 O at 1.59–1.72 Å
   H: 1 O at 0.96 Å
   O: 0 to 1 H at 0.96 Å, 0 to 1 Si at 1.59–1.72 Å, 1 to 3 Ca at 2.26–2.89 Å, 0 to 2 Ga at 1.80–1.87 Å
2) P1, 176.1 Å³ per formula unit, energy above the lowest 14 meV/atom
   Ca: 6 to 7 O at 2.29–3.09 Å
   Ga: 4 O at 1.80–1.87 Å
   Si: 4 O at 1.61–1.67 Å
   H: 1 O at 0.96 Å
   O: 0 to 1 H at 0.96 Å, 1 to 3 Ca at 2.29–3.09 Å, 0 to 2 Si at 1.61–1.67 Å, 0 to 2 Ga at 1.80–1.87 Å
3) I-42m, 176.2 Å³ per formula unit, energy above the lowest 0 meV/atom
   Ca: 6 O at 2.29–2.44 Å
   Ga: 4 O at 1.82–1.85 Å
   Si: 4 O at 1.63 Å
   H: 1 O at 0.96 Å
   O: 0 to 2 Ga at 1.82–1.85 Å, 1 to 3 Ca at 2.29–2.44 Å, 0 to 1 Si at 1.63 Å, 0 to 1 H at 0.96 Å

---

# Polymorphs of Ca2Ge (±0.5 kcal/mol)

A) Pnma, 83.3 Å³ per formula unit, relative energy 0.0 kcal/mol
   Ca: 4 Ge at 2.99–3.07 Å, 8 Ca at 3.55–3.72 Å
   Ca: 5 Ge at 3.12–3.55 Å, 10 Ca at 3.55–4.07 Å
   Ge: 9 Ca at 2.99–3.55 Å
B) Fm-3m, 91.9 Å³ per formula unit, relative energy 0.2 kcal/mol
   Ca: 4 Ge at 3.10 Å, 6 Ca at 3.58 Å
   Ge: 8 Ca at 3.10 Å

---

# Polymorphs of Ca2H13B3O13 (±20 kJ/mol)

a) P-1, 245.3 Å³ per formula unit, energy above the lowest 0.0 kJ/mol; a = 7.253 Å, b = 7.919 Å, c = 9.807 Å, α = 107.5 °, β = 110.7 °, γ = 94.9 °
   Ca: 8 O at 2.37–2.63 Å
   B: 4 O at 1.44–1.50 Å
   H: 1 O at 0.97–1.01 Å
   O: 0 to 2 H at 0.97–1.01 Å, 0 to 2 B at 1.44–1.50 Å, 0 to 2 Ca at 2.37–2.63 Å
b) P1, 301.7 Å³ per formula unit, energy above the lowest 767.0 kJ/mol; a = 7.660 Å, b = 8.246 Å, c = 10.374 Å, α = 109.2 °, β = 98.8 °, γ = 95.8 °
   Ca: 6 to 8 O at 2.25–3.03 Å, 0 to 1 H at 2.44 Å
   B: 3 O at 1.33–1.54 Å, 0 to 1 B at 1.92–1.94 Å, 0 to 1 H at 1.21 Å
   H: 0 to 1 O at 0.96–1.04 Å, 0 to 1 B at 1.21 Å, 0 to 1 Ca at 2.44 Å
   O: 0 to 2 H at 0.96–1.04 Å, 0 to 2 B at 1.33–1.54 Å, 0 to 3 Ca at 2.25–3.03 Å, 0 to 2 O at 1.45–1.48 Å

---

# Polymorphs of Ca2H4AsF13 (±7 meV/atom)

A) P4_322, 221.4 Å³ per formula unit, energy above the lowest 0 meV/atom; a = 7.118 Å, c = 17.482 Å
   Ca: 9 F at 2.32–2.61 Å
   As: 6 F at 1.71 Å
   H: 0 to 1 F at 0.97 Å
   F: 0 to 1 As at 1.71 Å, 1 to 2 Ca at 2.32–2.61 Å, 0 to 1 H at 0.97 Å

B) P4_122, 221.4 Å³ per formula unit, energy above the lowest 0 meV/atom; a = 7.119 Å, c = 17.476 Å
   Ca: 9 F at 2.32–2.61 Å
   As: 6 F at 1.71 Å
   H: 0 to 1 F at 0.97 Å
   F: 0 to 1 As at 1.71 Å, 1 to 2 Ca at 2.32–2.61 Å, 0 to 1 H at 0.97 Å

---

# Polymorphs of Ca2HfO4 (±5 kJ/mol)

A) Pbca, 95.9 Å³ per formula unit, relative energy 25.2 kJ/mol; a = 5.635 Å, b = 5.761 Å, c = 11.822 Å
   Ca (0.011, 0.055, 0.845): 6 O at 2.25–2.68 Å
   Hf (0.000, 0.000, 0.500): 6 O at 2.07–2.10 Å
   O (0.095, 0.458, 0.832): 1 Hf at 2.07 Å, 3 Ca at 2.25–2.38 Å
   O (0.197, 0.302, 0.533): 2 Hf at 2.09 Å, 3 Ca at 2.35–2.68 Å
B) Pbam, 91.3 Å³ per formula unit, relative energy 0.0 kJ/mol; a = 5.704 Å, b = 9.817 Å, c = 3.261 Å
   Ca (0.567, 0.319, 0.500): 7 O at 2.35–2.85 Å
   Hf (0.500, 0.000, 0.000): 6 O at 2.06–2.13 Å
   O (0.638, 0.806, 0.000): 1 Hf at 2.06 Å, 4 Ca at 2.35 Å
   O (0.728, 0.045, 0.500): 2 Hf at 2.13 Å, 3 Ca at 2.35–2.85 Å